## Crystal structures (computed, ±0.05 eV per atom)

Mg6YSn
Space group Pm (No. 6), 8 atoms in the conventional cell
Cell: a = 6.358 Å, b = 4.875 Å, c = 6.427 Å, β = 109.02 °
Y ×1 at 0.8652 0.5000 0.6003; neighbours 12 Mg at 3.12–4.00 Å, 2 Sn at 3.19 Å
Mg ×1 at 0.3345 0.5000 0.1940; neighbours 2 Sn at 2.96 Å, 8 Mg at 3.01–3.46 Å, 2 Y at 3.53–4.00 Å
Mg ×1 at 0.8370 0.5000 0.0929; neighbours 7 Mg at 3.01–3.46 Å, 2 Y at 3.21–3.23 Å, 2 Sn at 3.31 Å
Mg ×1 at 0.3800 0.5000 0.6999; neighbours 9 Mg at 2.97–3.28 Å, 2 Y at 3.12–3.35 Å
Mg ×1 at 0.1741 0.0000 0.8997; neighbours 8 Mg at 3.05–3.32 Å, 1 Sn at 3.13 Å, 2 Y at 3.32 Å
Mg ×1 at 0.6606 0.0000 0.8112; neighbours 7 Mg at 2.97–3.52 Å, 2 Sn at 3.20–3.26 Å, 2 Y at 3.26 Å
Mg ×1 at 0.1343 0.0000 0.4010; neighbours 9 Mg at 3.13–3.52 Å, 2 Sn at 3.16–3.32 Å, 2 Y at 3.46 Å
Sn ×1 at 0.6143 0.0000 0.3010; neighbours 9 Mg at 2.96–3.32 Å, 2 Y at 3.19 Å
Volume 188.3 Å³ per formula unit, formation energy -1.14 eV per formula unit

Mg14YSn
Space group P-6m2 (No. 187), 16 atoms in the conventional cell
Cell: a = 6.460 Å, c = 10.324 Å
Y ×1 at 0.0000 0.0000 0.0000; neighbours 12 Mg at 3.23 Å
Mg ×3 at 0.0113 0.5057 0.0000; neighbours 10 Mg at 3.12–3.34 Å, 2 Y at 3.23 Å
Mg ×3 at 0.9928 0.4964 0.5000; neighbours 10 Mg at 3.15–3.30 Å, 2 Sn at 3.23 Å
Mg ×6 at 0.1660 0.8340 0.2557; neighbours 1 Sn at 3.13 Å, 10 Mg at 3.15–3.24 Å, 1 Y at 3.23 Å
Mg ×2 at 0.6667 0.3333 0.2407; neighbours 12 Mg at 3.15–3.24 Å
Sn ×1 at 0.0000 0.0000 0.5000; neighbours 12 Mg at 3.13–3.23 Å
Volume 373.1 Å³ per formula unit, formation energy -0.59 eV per formula unit
Same arrangement of atoms: Mg14NiBi, Mg14NbSi, Mg14MoGa, Mg14WSi

MgYbSn
Space group P-62m (No. 189), 9 atoms in the conventional cell
Cell: a = 7.613 Å, c = 4.664 Å
Yb ×3 at 0.0000 0.5737 0.5000; neighbours 5 Sn at 3.25 Å, 6 Mg at 3.40–3.66 Å, 6 Yb at 3.93–4.66 Å
Mg ×3 at 0.2485 0.0000 0.0000; neighbours 4 Sn at 2.91–3.00 Å, 2 Mg at 3.28 Å, 6 Yb at 3.40–3.66 Å
Sn ×2 at 0.6667 0.3333 0.0000; neighbours 3 Mg at 2.91 Å, 6 Yb at 3.25 Å
Sn ×1 at 0.0000 0.0000 0.5000; neighbours 6 Mg at 3.00 Å, 3 Yb at 3.25 Å
Volume 78.0 Å³ per formula unit, formation energy -1.92 eV per formula unit
Same arrangement of atoms: ErAgSn, NaBaP, VFeAs, MgTmTl